## Crystal structures (calculated, ±0.03 eV per atom)

### Tl2Ba2Cu2HgO8
Space group I4mm (No. 107), 30 atoms in the conventional cell
Cell: a = 3.850 Å, c = 28.774 Å
Ba ×2 at 0.5000 0.5000 0.1266; neighbours 9 O at 2.60–2.94 Å
Ba ×2 at 0.0000 0.0000 0.3766; neighbours 9 O at 2.66–2.85 Å
Tl ×2 at 0.5000 0.5000 0.2857; neighbours 6 O at 1.98–2.72 Å
Tl ×2 at 0.5000 0.5000 0.0013; neighbours 8 O at 2.37–2.43 Å
Cu ×2 at 0.0000 0.0000 0.0573; neighbours 5 O at 1.94–2.37 Å
Cu ×2 at 0.5000 0.5000 0.4464; neighbours 4 O at 1.93 Å
Hg ×2 at 0.0000 0.0000 0.2113; neighbours 6 O at 2.06–2.73 Å
O ×4 at 0.0000 0.5000 0.0493; neighbours 2 Cu at 1.94 Å, 2 Tl at 2.37 Å, 2 Ba at 2.94 Å
O ×4 at 0.5000 0.0000 0.4498; neighbours 2 Cu at 1.93 Å, 2 Tl at 2.43 Å, 2 Ba at 2.85 Å
O ×2 at 0.5000 0.5000 0.2169; neighbours 1 Tl at 1.98 Å, 1 Ba at 2.60 Å, 4 Hg at 2.73 Å
O ×2 at 0.0000 0.0000 0.2841; neighbours 1 Hg at 2.10 Å, 1 Ba at 2.66 Å, 4 Tl at 2.72 Å
O ×2 at 0.0000 0.0000 0.1396; neighbours 1 Hg at 2.06 Å, 1 Cu at 2.37 Å, 4 Ba at 2.75 Å
O ×2 at 0.5000 0.5000 0.3560; neighbours 1 Tl at 2.02 Å, 4 Ba at 2.79 Å
Volume 213.2 Å³ per formula unit, formation energy -20.71 eV per formula unit

### TlBa2CuHgO5
Space group I4mm (No. 107), 20 atoms in the conventional cell
Cell: a = 3.831 Å, c = 23.436 Å
Ba ×2 at 0.0000 0.0000 0.4186; neighbours 8 O at 2.68–2.86 Å
Ba ×2 at 0.5000 0.5000 0.0845; neighbours 9 O at 2.78–2.94 Å
Tl ×2 at 0.0000 0.0000 0.2012; neighbours 5 O at 2.12–2.72 Å
Cu ×2 at 0.0000 0.0000 0.0030; neighbours 4 O at 1.92 Å
Hg ×2 at 0.5000 0.5000 0.2957; neighbours 2 O at 1.97–2.01 Å
O ×4 at 0.0000 0.5000 0.4986; neighbours 2 Cu at 1.92 Å, 4 Ba at 2.68–2.78 Å
O ×2 at 0.0000 0.0000 0.1108; neighbours 1 Tl at 2.12 Å, 4 Ba at 2.78 Å
O ×2 at 0.5000 0.5000 0.2100; neighbours 1 Hg at 2.01 Å, 4 Tl at 2.72 Å, 1 Ba at 2.94 Å
O ×2 at 0.5000 0.5000 0.3796; neighbours 1 Hg at 1.97 Å, 4 Ba at 2.86 Å
Volume 172.0 Å³ per formula unit, formation energy -15.83 eV per formula unit

### TlBa2CuHgO6
Space group Imm2 (No. 44), 22 atoms in the conventional cell
Cell: a = 3.898 Å, b = 4.148 Å, c = 20.892 Å
Ba ×2 at 0.5000 0.5000 0.0882; neighbours 10 O at 2.67–3.55 Å
Ba ×2 at 0.0000 0.0000 0.4134; neighbours 8 O at 2.67–2.86 Å
Tl ×2 at 0.0000 0.0000 0.2040; neighbours 5 O at 2.12–2.25 Å
Cu ×2 at 0.0000 0.0000 0.0004; neighbours 6 O at 1.95–2.13 Å
Hg ×2 at 0.5000 0.5000 0.2992; neighbours 5 O at 2.14–2.42 Å
O ×2 at 0.5000 0.5000 0.4019; neighbours 1 Cu at 2.06 Å, 1 Hg at 2.14 Å, 4 Ba at 2.86 Å
O ×2 at 0.0000 0.0000 0.1024; neighbours 1 Tl at 2.12 Å, 1 Cu at 2.13 Å, 4 Ba at 2.86 Å
O ×2 at 0.5000 0.0000 0.0015; neighbours 2 Cu at 1.95 Å, 4 Ba at 2.75–2.77 Å
O ×2 at 0.0000 0.5000 0.0010; neighbours 2 Cu at 2.07 Å, 4 Ba at 2.67 Å
O ×2 at 0.0000 0.5000 0.2302; neighbours 2 Tl at 2.15 Å, 2 Hg at 2.42 Å, 2 Ba at 3.55 Å
O ×2 at 0.5000 0.0000 0.2580; neighbours 2 Hg at 2.25 Å, 2 Tl at 2.25 Å
Volume 168.9 Å³ per formula unit, formation energy -16.10 eV per formula unit

### Ba2Cu2HgYO7
Space group P4/mmm (No. 123), 13 atoms in the conventional cell
Cell: a = 3.831 Å, c = 12.451 Å
Ba ×2 at 0.5000 0.5000 0.2059; neighbours 9 O at 2.56–2.95 Å
Y ×1 at 0.5000 0.5000 0.5000; neighbours 8 O at 2.38 Å
Cu ×2 at 0.0000 0.0000 0.3689; neighbours 4 O at 1.93 Å
Hg ×1 at 0.0000 0.0000 0.0000; neighbours 6 O at 2.05–2.71 Å
O ×2 at 0.0000 0.0000 0.1650; neighbours 1 Hg at 2.05 Å, 4 Ba at 2.76 Å
O ×4 at 0.0000 0.5000 0.3861; neighbours 2 Cu at 1.93 Å, 2 Y at 2.38 Å, 2 Ba at 2.95 Å
O ×1 at 0.5000 0.5000 0.0000; neighbours 2 Ba at 2.56 Å, 4 Hg at 2.71 Å
Volume 182.8 Å³ per formula unit, formation energy -26.24 eV per formula unit

### Ba2MgCu3HoO7
Space group Cm (No. 8), 28 atoms in the conventional cell
Cell: a = 28.475 Å, b = 3.946 Å, c = 3.423 Å, β = 90.17 °
Ba ×2 at 0.7941 0.5000 0.1306; neighbours 8 O at 2.62–3.06 Å
Ba ×2 at 0.4476 0.0000 0.1415; neighbours 7 O at 2.65–2.96 Å
Ho ×2 at 0.6489 0.5000 0.1001; neighbours 8 O at 2.16–3.22 Å
Mg ×2 at 0.5314 0.5000 0.0104; neighbours 5 O at 2.02–2.36 Å
Cu ×2 at 0.7147 0.0000 0.5815; neighbours 4 O at 1.87–2.00 Å
Cu ×2 at 0.5832 0.0000 0.5946; neighbours 5 O at 1.92–2.13 Å
Cu ×2 at 0.8676 0.0000 0.6341; neighbours 2 O at 1.98 Å
O ×2 at 0.8720 0.5000 0.6348; neighbours 2 Cu at 1.98 Å, 4 Ba at 2.74–2.81 Å
O ×2 at 0.6520 0.0000 0.3555; neighbours 2 Cu at 1.94–2.13 Å, 4 Ho at 2.16–3.22 Å
O ×2 at 0.5460 0.0000 0.0627; neighbours 2 Cu at 1.92–2.10 Å, 2 Mg at 2.02 Å, 1 Ba at 2.82 Å
O ×2 at 0.7053 0.5000 0.6346; neighbours 2 Cu at 2.00 Å, 2 Ho at 2.26–2.43 Å, 2 Ba at 3.04–3.06 Å
O ×2 at 0.5926 0.5000 0.6282; neighbours 2 Cu at 1.99 Å, 1 Mg at 2.18 Å, 2 Ho at 2.27–2.42 Å
O ×2 at 0.7800 0.0000 0.6411; neighbours 1 Cu at 1.87 Å, 4 Ba at 2.62–2.67 Å
O ×2 at 0.4826 0.5000 0.5670; neighbours 2 Mg at 2.06–2.36 Å, 4 Ba at 2.65–2.96 Å
Volume 192.3 Å³ per formula unit, formation energy -30.30 eV per formula unit

### Ba2MgCu4HoO8
Space group Pm (No. 6), 16 atoms in the conventional cell
Cell: a = 3.773 Å, b = 3.863 Å, c = 15.246 Å, β = 95.84 °
Ba ×1 at 0.4069 0.0000 0.7716; neighbours 8 O at 2.74–2.91 Å
Ba ×1 at 0.6017 0.0000 0.2466; neighbours 10 O at 2.70–3.33 Å
Ho ×1 at 0.5051 0.0000 0.0092; neighbours 8 O at 2.35–2.40 Å
Mg ×1 at 0.6528 0.0000 0.4754; neighbours 4 O at 1.97–2.08 Å
Cu ×1 at 0.9612 0.5000 0.9026; neighbours 4 O at 1.90–1.94 Å
Cu ×1 at 0.0497 0.5000 0.1174; neighbours 5 O at 1.90–2.42 Å
Cu ×1 at 0.8247 0.5000 0.6169; neighbours 2 O at 1.79–1.83 Å
Cu ×1 at 0.0927 0.5000 0.4008; neighbours 4 O at 1.91–2.12 Å
O ×1 at 0.7262 0.5000 0.4969; neighbours 2 Cu at 1.83–2.12 Å, 2 Mg at 1.97 Å
O ×1 at 0.1359 0.0000 0.4205; neighbours 2 Cu at 1.96 Å, 2 Mg at 2.04–2.08 Å, 2 Ba at 3.16–3.33 Å
O ×1 at 0.9656 0.0000 0.9134; neighbours 2 Cu at 1.94 Å, 2 Ho at 2.38 Å, 2 Ba at 2.86 Å
O ×1 at 0.0429 0.0000 0.1017; neighbours 2 Cu at 1.95 Å, 2 Ho at 2.35 Å, 2 Ba at 2.89 Å
O ×1 at 0.4662 0.5000 0.9148; neighbours 2 Cu at 1.90 Å, 2 Ho at 2.40 Å, 2 Ba at 2.91 Å
O ×1 at 0.5428 0.5000 0.1004; neighbours 2 Cu at 1.90 Å, 2 Ho at 2.38 Å, 2 Ba at 2.94 Å
O ×1 at 0.8976 0.5000 0.7350; neighbours 1 Cu at 1.79 Å, 4 Ba at 2.74–2.77 Å
O ×1 at 0.1279 0.5000 0.2768; neighbours 2 Cu at 1.91–2.42 Å, 4 Ba at 2.70–2.77 Å
Volume 221.1 Å³ per formula unit, formation energy -33.09 eV per formula unit

### Ba2Cu3HoO6
Space group P4/mmm (No. 123), 12 atoms in the conventional cell
Cell: a = 3.841 Å, c = 11.778 Å
Ba ×2 at 0.0000 0.0000 0.8042; neighbours 8 O at 2.76–2.90 Å
Ho ×1 at 0.0000 0.0000 0.5000; neighbours 8 O at 2.38 Å
Cu ×2 at 0.5000 0.5000 0.3626; neighbours 5 O at 1.93–2.46 Å
Cu ×1 at 0.5000 0.5000 0.0000; neighbours 2 O at 1.81 Å
O ×4 at 0.0000 0.5000 0.3799; neighbours 2 Cu at 1.93 Å, 2 Ho at 2.38 Å, 2 Ba at 2.90 Å
O ×2 at 0.5000 0.5000 0.1535; neighbours 2 Cu at 1.81–2.46 Å, 4 Ba at 2.76 Å
Volume 173.7 Å³ per formula unit, formation energy -26.51 eV per formula unit

### Ba10Cu15Ho5O33
Space group P-1 (No. 2), 63 atoms in the conventional cell
Cell: a = 5.445 Å, b = 12.887 Å, c = 13.824 Å, α = 114.49 °, β = 100.05 °, γ = 90.55 °
Ba ×2 at 0.1482 0.1913 0.2724; neighbours 9 O at 2.69–2.97 Å
Ba ×2 at 0.3454 0.1935 0.6746; neighbours 9 O at 2.68–2.95 Å
Ba ×2 at 0.5368 0.1832 0.0731; neighbours 10 O at 2.73–3.02 Å
Ba ×2 at 0.7319 0.1928 0.4799; neighbours 9 O at 2.68–2.94 Å
Ba ×2 at 0.9280 0.1915 0.8807; neighbours 9 O at 2.69–2.99 Å
Ho ×2 at 0.1998 0.4994 0.3998; neighbours 8 O at 2.36–2.40 Å
Ho ×2 at 0.4002 0.5026 0.8014; neighbours 8 O at 2.36–2.42 Å
Ho ×1 at 0.0000 0.5000 0.0000; neighbours 8 O at 2.35–2.40 Å
Cu ×2 at 0.0716 0.3577 0.1430; neighbours 5 O at 1.92–2.30 Å
Cu ×2 at 0.6747 0.3595 0.3441; neighbours 5 O at 1.92–2.41 Å
Cu ×2 at 0.2705 0.3611 0.5439; neighbours 5 O at 1.92–2.43 Å
Cu ×2 at 0.8739 0.3616 0.7453; neighbours 5 O at 1.92–2.43 Å
Cu ×2 at 0.4690 0.3598 0.9434; neighbours 5 O at 1.92–2.41 Å
Cu ×1 at 0.0000 0.0000 0.0000; neighbours 4 O at 1.87–1.90 Å
Cu ×2 at 0.5820 0.0000 0.1943; neighbours 3 O at 1.82–1.89 Å
Cu ×2 at 0.2109 0.9998 0.4049; neighbours 3 O at 1.81–1.87 Å
O ×2 at 0.3776 0.3782 0.2518; neighbours 2 Cu at 1.96 Å, 2 Ho at 2.36 Å, 2 Ba at 2.84–2.97 Å
O ×2 at 0.9765 0.3803 0.4523; neighbours 2 Cu at 1.95 Å, 2 Ho at 2.36 Å, 2 Ba at 2.94–2.97 Å
O ×2 at 0.5752 0.3776 0.6512; neighbours 2 Cu at 1.97 Å, 2 Ho at 2.39 Å, 2 Ba at 2.83 Å
O ×2 at 0.1764 0.3822 0.8524; neighbours 2 Cu at 1.95 Å, 2 Ho at 2.35 Å, 2 Ba at 2.95–2.99 Å
O ×2 at 0.7731 0.3765 0.0501; neighbours 2 Cu at 1.96 Å, 2 Ho at 2.36–2.39 Å, 2 Ba at 2.83–2.95 Å
O ×2 at 0.0327 0.1605 0.0643; neighbours 2 Cu at 1.87–2.30 Å, 4 Ba at 2.69–2.74 Å
O ×2 at 0.6596 0.1537 0.2700; neighbours 2 Cu at 1.82–2.41 Å, 4 Ba at 2.69–2.87 Å
O ×2 at 0.2030 0.1533 0.4537; neighbours 2 Cu at 1.81–2.43 Å, 4 Ba at 2.68–2.85 Å
O ×2 at 0.8584 0.1537 0.6690; neighbours 2 Cu at 1.81–2.43 Å, 4 Ba at 2.68–2.85 Å
O ×2 at 0.4010 0.1536 0.8526; neighbours 2 Cu at 1.82–2.41 Å, 4 Ba at 2.68–2.87 Å
O ×2 at 0.8774 0.3801 0.2521; neighbours 2 Cu at 1.92 Å, 2 Ho at 2.39 Å, 2 Ba at 2.94–3.02 Å
O ×2 at 0.4772 0.3798 0.4521; neighbours 2 Cu at 1.92 Å, 2 Ho at 2.40 Å, 2 Ba at 2.92–2.94 Å
O ×2 at 0.0756 0.3802 0.6520; neighbours 2 Cu at 1.92 Å, 2 Ho at 2.40–2.42 Å, 2 Ba at 2.93 Å
O ×2 at 0.6751 0.3799 0.8519; neighbours 2 Cu at 1.92 Å, 2 Ho at 2.40 Å, 2 Ba at 2.92–2.94 Å
O ×2 at 0.2746 0.3804 0.0520; neighbours 2 Cu at 1.92 Å, 2 Ho at 2.38 Å, 2 Ba at 2.94–3.02 Å
O ×2 at 0.2877 0.9997 0.0992; neighbours 2 Cu at 1.89 Å, 4 Ba at 2.85–2.89 Å
O ×1 at 0.5000 0.0000 0.5000; neighbours 2 Cu at 1.87 Å, 4 Ba at 2.91 Å
Volume 865.6 Å³ per formula unit, formation energy -135.02 eV per formula unit